Relaxed crystal structure (computed, ±3 kJ/mol per atom)

### Li2Mn3B3O9
Space group P1 (No. 1), 34 atoms in the conventional cell
Cell: a = 5.073 Å, b = 6.025 Å, c = 11.805 Å, α = 84.26 °, β = 78.92 °, γ = 87.10 °
Li ×1 at 0.0417 0.4198 0.0952
Li ×1 at 0.3699 0.7599 0.4245
Li ×1 at 0.9638 0.6046 0.8964
Li ×1 at 0.6883 0.1035 0.7535
Mn ×1 at 0.5996 0.2536 0.9989
Mn ×1 at 0.9473 0.5667 0.3274
Mn ×1 at 0.2600 0.9124 0.6614
Mn ×1 at 0.7466 0.0800 0.3318
Mn ×1 at 0.0684 0.4223 0.6647
Mn ×1 at 0.4040 0.7742 0.0115
B ×1 at 0.8438 0.8403 0.1183
B ×1 at 0.4862 0.4721 0.2247
B ×1 at 0.8148 0.8011 0.5530
B ×1 at 0.1783 0.1812 0.4473
B ×1 at 0.5138 0.5474 0.7812
B ×1 at 0.1608 0.1495 0.8820
O ×1 at 0.6122 0.9533 0.1035
O ×1 at 0.9966 0.7305 0.0315
O ×1 at 0.3941 0.4508 0.1248
O ×1 at 0.9219 0.8336 0.2261
O ×1 at 0.3328 0.5658 0.3167
O ×1 at 0.7518 0.4040 0.2306
O ×1 at 0.0795 0.7389 0.5646
O ×1 at 0.7377 0.7629 0.4516
O ×1 at 0.6530 0.9064 0.6390
O ×1 at 0.3388 0.0672 0.3686
O ×1 at 0.2172 0.1746 0.5616
O ×1 at 0.9441 0.2949 0.4231
O ×1 at 0.2569 0.6387 0.7626
O ×1 at 0.6563 0.4183 0.7028
O ×1 at 0.0625 0.1027 0.7851
O ×1 at 0.5914 0.5766 0.8839
O ×1 at 0.0145 0.2830 0.9600
O ×1 at 0.4157 0.0738 0.8938
Volume 176.0 Å³ per formula unit, formation energy −3954 kJ/mol

* * *

Relaxed crystal structures (±5 kJ/mol per atom)

### Na5NbO5
Space group C2/c (No. 15), 44 atoms in the conventional cell
Cell: a = 6.256 Å, b = 10.172 Å, c = 9.976 Å, β = 106.63 °
Na ×8 at 0.3356 0.3414 0.9221; neighbours 4 O at 2.27–2.40 Å
Na ×8 at 0.1702 0.6143 0.0499; neighbours 5 O at 2.31–2.44 Å
Na ×4 at 0.0000 0.6687 0.7500; neighbours 5 O at 2.27–2.42 Å
Nb ×4 at 0.0000 0.0923 0.7500; neighbours 5 O at 1.89–2.01 Å
O ×4 at 0.0000 0.0931 0.2500; neighbours 1 Nb at 1.89 Å, 5 Na at 2.34–2.44 Å
O ×8 at 0.8677 0.8291 0.3814; neighbours 1 Nb at 1.91 Å, 4 Na at 2.29–2.42 Å
O ×8 at 0.7963 0.6072 0.8953; neighbours 1 Nb at 2.01 Å, 5 Na at 2.27–2.41 Å
Volume 152.1 Å³ per formula unit, formation energy -2306 kJ/mol

### AsP
Space group R3m (No. 160), 6 atoms in the conventional cell
Cell: a = 3.593 Å, c = 10.101 Å
As ×3 at 0.6667 0.3333 0.5606; neighbours 3 P at 2.41 Å
P ×3 at 0.3333 0.6667 0.4394; neighbours 3 As at 2.41 Å
Volume 37.6 Å³ per formula unit, formation energy 13 kJ/mol
Same arrangement of atoms: SbAs, BiN

### Be2CoN2O6F8
Space group P1 (No. 1), 38 atoms in the conventional cell
Cell: a = 7.381 Å, b = 7.650 Å, c = 10.881 Å, α = 81.98 °, β = 77.68 °, γ = 78.89 °
Be ×1 at 0.9813 0.5828 0.0763; neighbours 2 F at 1.48–1.52 Å, 1 O at 1.49 Å
Be ×1 at 0.8924 0.8559 0.5415; neighbours 3 F at 1.50–1.66 Å, 1 O at 1.55 Å
Be ×1 at 0.1933 0.3926 0.8885; neighbours 3 F at 1.40–1.54 Å
Be ×1 at 0.8423 0.1386 0.4706; neighbours 3 F at 1.45–1.49 Å
Co ×1 at 0.9268 0.5538 0.3897; neighbours 2 O at 1.61–1.68 Å, 2 F at 1.97–2.01 Å
Co ×1 at 0.9753 0.7892 0.8292; neighbours 2 O at 1.61–1.72 Å, 2 F at 1.92–1.96 Å
N ×1 at 0.6480 0.3755 0.7439; neighbours 2 F at 1.34 Å
N ×1 at 0.5005 0.2173 0.3080; neighbours 2 F at 1.33–1.37 Å
N ×1 at 0.4860 0.6402 0.1905; neighbours 2 F at 1.35 Å
N ×1 at 0.4822 0.8715 0.8051; neighbours 2 F at 1.35 Å
O ×1 at 0.1524 0.2001 0.6080; neighbours 1 O at 1.20 Å
O ×1 at 0.9296 0.1309 0.0860; neighbours 1 O at 1.21 Å
O ×1 at 0.8185 0.7223 0.4772; neighbours 1 Be at 1.55 Å, 1 Co at 1.68 Å
O ×1 at 0.9108 0.7368 0.9895; neighbours 1 Be at 1.49 Å, 1 Co at 1.72 Å
O ×1 at 0.3115 0.2293 0.5795; neighbours 1 O at 1.20 Å
O ×1 at 0.0500 0.0315 0.1330; neighbours 1 O at 1.21 Å
O ×1 at 0.1473 0.5098 0.3960; neighbours 1 Co at 1.61 Å
O ×1 at 0.9045 0.0026 0.8251; neighbours 1 Co at 1.61 Å
O ×1 at 0.3844 0.7564 0.4700; neighbours 1 O at 1.21 Å
O ×1 at 0.5445 0.0184 0.0533; neighbours 1 O at 1.21 Å
O ×1 at 0.4298 0.6095 0.5221; neighbours 1 O at 1.21 Å
O ×1 at 0.5484 0.1760 0.0254; neighbours 1 O at 1.21 Å
F ×1 at 0.3134 0.7150 0.1688; neighbours 1 N at 1.35 Å
F ×1 at 0.3836 0.8689 0.7143; neighbours 1 N at 1.35 Å
F ×1 at 0.8132 0.4255 0.7433; neighbours 1 N at 1.34 Å
F ×1 at 0.3571 0.1322 0.3133; neighbours 1 N at 1.33 Å
F ×1 at 0.9031 0.5503 0.2127; neighbours 1 Be at 1.48 Å, 1 Co at 1.97 Å
F ×1 at 0.9897 0.7868 0.6510; neighbours 1 Be at 1.50 Å, 1 Co at 1.92 Å
F ×1 at 0.2699 0.2193 0.8553; neighbours 1 Be at 1.40 Å
F ×1 at 0.8154 0.3273 0.4266; neighbours 1 Be at 1.45 Å, 1 Co at 2.01 Å
F ×1 at 0.1299 0.5539 0.8046; neighbours 1 Be at 1.49 Å, 1 Co at 1.96 Å
F ×1 at 0.0059 0.9945 0.4355; neighbours 2 Be at 1.49–1.66 Å
F ×1 at 0.1391 0.4346 0.0270; neighbours 2 Be at 1.52 Å
F ×1 at 0.7301 0.0323 0.5745; neighbours 2 Be at 1.49–1.65 Å
F ×1 at 0.5562 0.5379 0.0939; neighbours 1 N at 1.35 Å
F ×1 at 0.3639 0.8237 0.9118; neighbours 1 N at 1.35 Å
F ×1 at 0.5266 0.4771 0.8292; neighbours 1 N at 1.36 Å
F ×1 at 0.6431 0.0800 0.3295; neighbours 1 N at 1.37 Å
Volume 292.9 Å³ per formula unit, formation energy -1927 kJ/mol

### MgCo5TiO12
Space group P1 (No. 1), 19 atoms in the conventional cell
Cell: a = 4.871 Å, b = 4.871 Å, c = 9.396 Å, α = 94.92 °, β = 95.02 °, γ = 120.00 °
Mg ×1 at 0.4222 0.7485 0.2557; neighbours 6 O at 2.10 Å
Ti ×1 at 0.9969 0.9905 0.9818; neighbours 6 O at 1.90–2.00 Å
Co ×1 at 0.1748 0.8354 0.5162; neighbours 6 O at 1.84–1.95 Å
Co ×1 at 0.6676 0.3278 0.9935; neighbours 6 O at 1.88–1.93 Å
Co ×1 at 0.3282 0.6551 0.9757; neighbours 6 O at 1.85–1.91 Å
Co ×1 at 0.8445 0.1704 0.5161; neighbours 6 O at 1.85–1.95 Å
Co ×1 at 0.5095 0.5003 0.5161; neighbours 6 O at 1.85–1.95 Å
O ×1 at 0.0542 0.6936 0.0989; neighbours 2 Co at 1.91–1.93 Å, 1 Ti at 2.00 Å, 1 Mg at 2.11 Å
O ×1 at 0.3095 0.9650 0.8823; neighbours 2 Co at 1.85–1.88 Å, 1 Ti at 1.90 Å
O ×1 at 0.1504 0.4762 0.4069; neighbours 3 Co at 1.89–1.95 Å, 1 Mg at 2.10 Å
O ×1 at 0.4728 0.1215 0.4068; neighbours 3 Co at 1.89–1.95 Å, 1 Mg at 2.10 Å
O ×1 at 0.5425 0.8676 0.6134; neighbours 3 Co at 1.86 Å
O ×1 at 0.2080 0.2003 0.6117; neighbours 3 Co at 1.85 Å
O ×1 at 0.8751 0.5341 0.6117; neighbours 3 Co at 1.84 Å
O ×1 at 0.6823 0.0116 0.0989; neighbours 2 Co at 1.91–1.93 Å, 1 Ti at 2.00 Å, 1 Mg at 2.11 Å
O ×1 at 0.3722 0.3834 0.0989; neighbours 2 Co at 1.91–1.93 Å, 1 Ti at 2.00 Å, 1 Mg at 2.11 Å
O ×1 at 0.9560 0.2959 0.8823; neighbours 2 Co at 1.85–1.88 Å, 1 Ti at 1.91 Å
O ×1 at 0.6251 0.6113 0.8823; neighbours 2 Co at 1.85–1.88 Å, 1 Ti at 1.90 Å
O ×1 at 0.7958 0.7991 0.4069; neighbours 3 Co at 1.89–1.95 Å, 1 Mg at 2.10 Å
Volume 190.2 Å³ per formula unit, formation energy -2885 kJ/mol